## Ti5Fe4Sb4 polymorphs (calculated, machine-learned potential, ±8 kJ/mol)

1) R3m, 216.1 Å³ per formula unit, energy above the lowest 0.0 kJ/mol
   Ti: 4 to 6 Fe at 2.31–2.97 Å, 4 to 6 Sb at 2.72–3.32 Å, 0 to 4 Ti at 2.69–2.79 Å
   Fe: 4 Sb at 2.47–2.75 Å, 4 to 7 Ti at 2.31–2.97 Å
   Sb: 4 Fe at 2.47–2.75 Å, 6 to 9 Ti at 2.72–3.32 Å

2) Cm, 225.3 Å³ per formula unit, energy above the lowest 341.3 kJ/mol
   Ti: 4 to 6 Fe at 2.35–3.42 Å, 4 Sb at 2.71–3.26 Å, 3 to 6 Ti at 3.02–3.53 Å
   Fe: 4 to 7 Ti at 2.35–3.42 Å, 3 to 6 Sb at 2.60–3.51 Å, 0 to 1 Fe at 2.58 Å
   Sb: 4 to 7 Ti at 2.71–3.26 Å, 3 to 6 Fe at 2.60–3.51 Å

## Ti5P3 polymorphs (±7 meV/atom)

1) Pnma, 116.6 Å³ per formula unit, relative energy 0 meV/atom
   Ti: 6 P at 2.39–3.00 Å, 12 Ti at 2.80–3.72 Å
   Ti: 5 P at 2.38–2.85 Å, 10 Ti at 2.75–3.63 Å
   Ti: 5 P at 2.38–2.66 Å, 12 Ti at 2.82–3.72 Å
   Ti: 5 P at 2.53–2.56 Å, 10 Ti at 2.75–3.73 Å
   P: 8 Ti at 2.38–3.00 Å
   P: 9 Ti at 2.53–2.85 Å
2) Pmmn, 120.9 Å³ per formula unit, relative energy 368 meV/atom
   Ti: 10 Ti at 2.52–3.80 Å, 6 P at 2.76–2.92 Å
   Ti: 5 P at 2.25–2.67 Å, 11 Ti at 2.90–3.80 Å
   Ti: 4 P at 2.50–2.54 Å, 10 Ti at 2.77–3.40 Å
   P: 8 Ti at 2.25–2.80 Å
   P: 9 Ti at 2.49–2.92 Å

## Ti5S8 polymorphs (±8 kJ/mol)

A) Cm, 230.8 Å³ per formula unit, energy above the lowest 47.0 kJ/mol
   Ti: 6 S at 2.36–2.52 Å
   S: 3 to 5 Ti at 2.36–2.52 Å
B) R3m, 232.8 Å³ per formula unit, energy above the lowest 134.5 kJ/mol
   Ti: 6 S at 2.38–2.54 Å
   S: 3 to 6 Ti at 2.38–2.54 Å
C) C2/m, 230.4 Å³ per formula unit, energy above the lowest 0.0 kJ/mol
   Ti: 6 S at 2.38–2.48 Å, 0 to 2 Ti at 2.87 Å
   S: 3 to 4 Ti at 2.38–2.48 Å
D) Pm, 230.5 Å³ per formula unit, energy above the lowest 46.4 kJ/mol
   Ti: 6 S at 2.36–2.53 Å
   S: 3 to 5 Ti at 2.36–2.53 Å

## Ti6Ge5 polymorphs (±7 kJ/mol)

a) Ibam, 173.8 Å³ per formula unit, energy above the lowest 0.0 kJ/mol
   Ti: 7 Ge at 2.61–2.94 Å, 10 Ti at 3.14–3.64 Å
   Ti: 7 Ge at 2.49–2.85 Å, 8 Ti at 3.14–3.64 Å
   Ti: 6 Ge at 2.57–2.73 Å, 8 Ti at 2.61–3.43 Å
   Ge: 9 Ti at 2.53–2.94 Å
   Ge: 7 Ti at 2.49–2.85 Å, 1 Ge at 2.74 Å
   Ge: 2 Ge at 2.61 Å, 8 Ti at 2.64–2.86 Å
b) Immm, 178.6 Å³ per formula unit, energy above the lowest 166.5 kJ/mol
   Ti: 7 Ge at 2.69–2.84 Å, 8 Ti at 2.91–3.41 Å
   Ti: 6 Ti at 2.66–3.07 Å, 6 Ge at 2.70–2.96 Å
   Ti: 6 Ge at 2.57–2.81 Å, 6 Ti at 2.70–2.91 Å
   Ti: 6 Ge at 2.64–2.82 Å, 8 Ti at 2.79–3.61 Å
   Ge: 9 Ti at 2.70–2.96 Å
   Ge: 8 Ti at 2.57–2.84 Å
   Ge: 1 Ge at 2.52 Å, 6 Ti at 2.70–2.74 Å
   Ge: 7 Ti at 2.68–2.82 Å